# Crystal structure (calculated, ±3 kJ/mol per atom)

K3SbSe4
Space group R3c (No. 161), 48 atoms in the conventional cell
Cell: a = 11.442 Å, c = 13.233 Å
K ×18 at 0.1293 0.3266 0.3271; neighbours 7 Se at 3.23–3.96 Å
Sb ×6 at 0.0000 0.0000 0.0020; neighbours 4 Se at 2.47–2.49 Å
Se ×18 at 0.8046 0.2350 0.3966; neighbours 1 Sb at 2.49 Å, 5 K at 3.23–3.61 Å
Se ×6 at 0.0000 0.0000 0.3153; neighbours 1 Sb at 2.47 Å, 6 K at 3.26–3.96 Å
Volume 250.1 Å³ per formula unit, formation energy -782 kJ/mol